Lowest-energy products of mixtures of solids, 0 K (calculated, machine-learned potential)

ReSe2 + 2 Ir ⟶ ReIr + IrSe2
Formation energies (kcal/mol): ReSe2 -31; Ir 0; ReIr -9; IrSe2 -27.
ΔE = 1×(-9) + 1×(-27) − 1×(-31) − 2×(0) = -5 ± 4 kcal/mol

8 GaCl3 + 6 Ti ⟶ 5 Ga + 3 GaCl2 + 6 TiCl3
Formation energies (kcal/mol): GaCl3 -125; Ti 0; Ga 0; GaCl2 -86; TiCl3 -173.
ΔE = 5×(0) + 3×(-86) + 6×(-173) − 8×(-125) − 6×(0) = -296 ± 17 kcal/mol

* * *

2 PaCl5 + Ga -> GaCl2 + 2 PaCl4   -126 ± 20 kJ/mol
OsCl4 + NdCl3: no products of lower energy found
3 Ta2O5 + 10 Nd -> 6 Ta + 5 Nd2O3   -2816 ± 60 kJ/mol
Sm2Te3 + Hg: no products of lower energy found
Cr2Se3 + Ni: no products of lower energy found
AsF3 + Ce -> As + CeF3   -841 ± 10 kJ/mol

* * *

CCl4 + GaCl3: no products of lower energy found
InF3 + DyF3: no products of lower energy found
3 Rb2Se + 2 Tb -> 5 Rb + TbSe + RbTbSe2   -0.88 ± 0.4 eV
Er2Se3 + 2 Nd -> Er + ErSe + 2 NdSe   -1.84 ± 0.3 eV

* * *

BeO + Mo: no products of lower energy found
BeTe + 3 PdTe = BePd + 2 PdTe2   -1 ± 6 kcal/mol
TaCl5 + IrCl3: no products of lower energy found
ReO2 + Sn = Re + SnO2   -32 ± 1.8 kcal/mol
TiSe2 + 4 Rb = Ti + 2 Rb2Se   -88 ± 6 kcal/mol
Tm2S3 + Co: no products of lower energy found
Ga2O3 + Rb2O = 2 RbGaO2   -36 ± 3 kcal/mol
PmN + Zn3N2: no products of lower energy found